# Relaxed crystal structures (computed, ±3 kJ/mol per atom)

MgMo2W2Te6S2
Space group Cm (No. 8), 26 atoms in the conventional cell
Cell: a = 5.905 Å, b = 3.409 Å, c = 30.031 Å, β = 93.74 °
Mg ×2 at 0.5141 0.0000 0.1192; neighbours 2 Te at 3.11–3.12 Å, 6 Mg at 3.41 Å
Te ×2 at 0.5470 0.0000 0.2234; neighbours 3 W at 2.70 Å, 1 Mg at 3.12 Å
Te ×2 at 0.4783 0.0000 0.0156; neighbours 3 W at 2.70 Å, 1 Mg at 3.11 Å
Te ×2 at 0.8300 0.5000 0.5833; neighbours 3 Mo at 2.70 Å
Te ×2 at 0.4375 0.0000 0.8922; neighbours 3 W at 2.70 Å
Te ×2 at 0.7892 0.5000 0.4603; neighbours 3 Mo at 2.70 Å
Te ×2 at 0.5878 0.0000 0.3469; neighbours 3 W at 2.70 Å
Mo ×2 at 0.6429 0.0000 0.5218; neighbours 6 Te at 2.70 Å, 6 Mo at 3.41 Å
Mo ×2 at 0.8852 0.5000 0.7380; neighbours 6 S at 2.46 Å
W ×2 at 0.7913 0.0000 0.9541; neighbours 6 Te at 2.70 Å, 6 W at 3.41 Å
W ×2 at 0.7340 0.5000 0.2850; neighbours 6 Te at 2.70 Å, 6 W at 3.41 Å
S ×2 at 0.7021 0.0000 0.6885; neighbours 3 Mo at 2.47 Å
S ×2 at 0.7350 0.0000 0.7876; neighbours 3 Mo at 2.46 Å
Volume 301.6 Å³ per formula unit, formation energy -352 kJ/mol

MgMoW3Te4S4
Space group R3m (No. 160), 39 atoms in the conventional cell
Cell: a = 3.320 Å, c = 87.571 Å
Mg ×3 at 0.3333 0.6667 0.1532; neighbours 2 Te at 3.12 Å, 6 Mg at 3.32 Å
Te ×3 at 0.3333 0.6667 0.1175; neighbours 3 W at 2.69 Å, 1 Mg at 3.13 Å
Te ×3 at 0.3333 0.6667 0.1889; neighbours 3 W at 2.68 Å, 1 Mg at 3.12 Å
Te ×3 at 0.6667 0.3333 0.8986; neighbours 3 W at 2.69 Å
Te ×3 at 0.3333 0.6667 0.0745; neighbours 3 W at 2.69 Å
Mo ×3 at 0.6667 0.3333 0.9519; neighbours 6 S at 2.44 Å
W ×3 at 0.3333 0.6667 0.8770; neighbours 6 Te at 2.68 Å, 6 W at 3.32 Å
W ×3 at 0.3333 0.6667 0.0205; neighbours 6 S at 2.44 Å
W ×3 at 0.6667 0.3333 0.0961; neighbours 6 Te at 2.69 Å, 6 W at 3.32 Å
S ×3 at 0.3333 0.6667 0.9691; neighbours 3 Mo at 2.44 Å
S ×3 at 0.6667 0.3333 0.0032; neighbours 3 W at 2.44 Å
S ×3 at 0.6667 0.3333 0.0378; neighbours 3 W at 2.44 Å
S ×3 at 0.3333 0.6667 0.9346; neighbours 3 Mo at 2.44 Å
Volume 278.6 Å³ per formula unit, formation energy -488 kJ/mol

MgMo2WTe4S2
Space group Cm (No. 8), 20 atoms in the conventional cell
Cell: a = 5.879 Å, b = 3.394 Å, c = 33.772 Å, β = 92.41 °
Mg ×2 at 0.6240 0.5000 0.5568; neighbours 1 S at 2.62 Å, 1 Te at 3.14 Å
Te ×2 at 0.5436 0.0000 0.9253; neighbours 3 Mo at 2.69 Å
Te ×2 at 0.5969 0.5000 0.4637; neighbours 3 W at 2.70 Å, 1 Mg at 3.14 Å
Te ×2 at 0.5173 0.0000 0.8158; neighbours 3 Mo at 2.69 Å
Te ×2 at 0.5704 0.5000 0.3538; neighbours 3 W at 2.70 Å
Mo ×2 at 0.6971 0.5000 0.8706; neighbours 6 Te at 2.69 Å, 6 Mo at 3.39 Å
Mo ×2 at 0.9871 0.5000 0.6782; neighbours 6 S at 2.45 Å
W ×2 at 0.7503 0.0000 0.4087; neighbours 6 Te at 2.70 Å, 6 W at 3.39 Å
S ×2 at 0.6433 0.5000 0.6345; neighbours 3 Mo at 2.45 Å, 1 Mg at 2.62 Å
S ×2 at 0.6644 0.5000 0.7220; neighbours 3 Mo at 2.45 Å
Volume 336.6 Å³ per formula unit, formation energy -314 kJ/mol

* * *

# Relaxed crystal structures (±0.03 eV/atom)

MgMo3WTe4S4
Space group P1 (No. 1), 13 atoms in the conventional cell
Cell: a = 3.332 Å, b = 3.333 Å, c = 39.026 Å, α = 87.57 °, β = 87.56 °, γ = 60.00 °
Mg ×1 at 0.6549 0.8574 0.6263; neighbours 2 S at 2.65–2.73 Å
Te ×1 at 0.0870 0.3087 0.3001; neighbours 3 Mo at 2.68 Å
Te ×1 at 0.2078 0.4243 0.9491; neighbours 3 Mo at 2.68 Å
Te ×1 at 0.2400 0.4558 0.8531; neighbours 3 Mo at 2.69 Å
Te ×1 at 0.0551 0.2770 0.3961; neighbours 3 Mo at 2.68 Å
Mo ×1 at 0.5572 0.7734 0.9012; neighbours 6 Te at 2.68 Å, 6 Mo at 3.33 Å
Mo ×1 at 0.2850 0.4896 0.7328; neighbours 6 S at 2.44 Å
Mo ×1 at 0.7377 0.9595 0.3480; neighbours 6 Te at 2.68 Å, 6 Mo at 3.33 Å
W ×1 at 0.0232 0.2297 0.5175; neighbours 6 S at 2.44 Å
S ×1 at 0.6312 0.8356 0.6943; neighbours 3 Mo at 2.44 Å, 1 Mg at 2.65 Å
S ×1 at 0.6770 0.8836 0.5562; neighbours 3 W at 2.44 Å, 1 Mg at 2.73 Å
S ×1 at 0.7026 0.9092 0.4790; neighbours 3 W at 2.44 Å
S ×1 at 0.6054 0.8104 0.7712; neighbours 3 Mo at 2.44 Å
Volume 374.9 Å³ per formula unit, formation energy -0.485 eV/atom

---

MgMoW2Te4S2
Space group P1 (No. 1), 10 atoms in the conventional cell
Cell: a = 3.384 Å, b = 3.384 Å, c = 34.092 Å, α = 87.54 °, β = 87.78 °, γ = 60.00 °
Mg ×1 at 0.8757 0.5722 0.5556; neighbours 1 S at 2.69 Å, 1 Te at 3.13 Å
Te ×1 at 0.4594 0.1201 0.9248; neighbours 3 Mo at 2.69 Å
Te ×1 at 0.8983 0.5981 0.4636; neighbours 3 W at 2.70 Å, 1 Mg at 3.13 Å
Te ×1 at 0.4846 0.1546 0.8162; neighbours 3 Mo at 2.69 Å
Te ×1 at 0.9236 0.6325 0.3545; neighbours 3 W at 2.70 Å
Mo ×1 at 0.8053 0.4707 0.8706; neighbours 6 Te at 2.69 Å, 6 Mo at 3.38 Å
W ×1 at 0.2443 0.9487 0.4090; neighbours 6 Te at 2.70 Å, 6 W at 3.38 Å
W ×1 at 0.5154 0.1996 0.6783; neighbours 6 S at 2.45 Å
S ×1 at 0.8588 0.5468 0.6347; neighbours 3 W at 2.45 Å, 1 Mg at 2.69 Å
S ×1 at 0.8386 0.5192 0.7219; neighbours 3 W at 2.45 Å
Volume 337.7 Å³ per formula unit, formation energy -0.293 eV/atom